# Crystal structures (computed, ±5 kJ/mol per atom)

### Na2CoH12S2O14
Space group P2_1/c (No. 14), 62 atoms in the conventional cell
Cell: a = 5.808 Å, b = 12.190 Å, c = 8.673 Å, β = 105.08 °
Na ×4 at 0.8465 0.6423 0.1691; neighbours 5 O at 2.35–2.49 Å
Co ×2 at 0.5000 0.5000 0.5000; neighbours 6 O at 2.03–2.17 Å
H ×4 at 0.8460 0.4334 0.3918; neighbours 1 O at 0.97 Å
H ×4 at 0.8383 0.3513 0.5331; neighbours 1 O at 0.98 Å
H ×4 at 0.1585 0.4240 0.2628; neighbours 1 O at 0.98 Å
H ×4 at 0.3931 0.3889 0.2204; neighbours 1 O at 0.98 Å
H ×4 at 0.4261 0.6225 0.2433; neighbours 1 O at 0.99 Å
H ×4 at 0.5481 0.6982 0.3841; neighbours 1 O at 0.98 Å
S ×4 at 0.7623 0.3593 0.0753; neighbours 4 O at 1.47–1.49 Å
O ×4 at 0.8122 0.4274 0.4959; neighbours 2 H at 0.97 Å, 1 Co at 2.03 Å
O ×4 at 0.3235 0.4023 0.3097; neighbours 2 H at 0.98 Å, 1 Co at 2.08 Å
O ×4 at 0.5626 0.6261 0.3385; neighbours 2 H at 0.98 Å, 1 Co at 2.17 Å, 1 Na at 2.49 Å
O ×4 at 0.5038 0.3397 0.0554; neighbours 1 S at 1.49 Å, 1 Na at 2.43 Å
O ×4 at 0.8430 0.4505 0.1890; neighbours 1 S at 1.48 Å, 1 Na at 2.35 Å
O ×4 at 0.8980 0.2604 0.1415; neighbours 1 S at 1.47 Å, 1 Na at 2.39 Å
O ×4 at 0.8054 0.3864 0.9204; neighbours 1 S at 1.47 Å, 1 Na at 2.37 Å
Volume 296.5 Å³ per formula unit, formation energy -4279 kJ/mol

---

### Bi2AuO5
Space group P4/ncc (No. 130), 32 atoms in the conventional cell, origin choice 2
Cell: a = 8.628 Å, c = 5.674 Å
Bi ×8 at 0.1023 0.8977 0.2500; neighbours 8 O at 2.29–2.54 Å
Au ×4 at 0.2500 0.2500 0.3942; neighbours 4 O at 1.98 Å
O ×16 at 0.8288 0.5351 0.6192; neighbours 1 Au at 1.98 Å, 3 Bi at 2.40–2.54 Å
O ×4 at 0.2500 0.7500 0.0000; neighbours 4 Bi at 2.29 Å
Volume 105.6 Å³ per formula unit, formation energy -584 kJ/mol

---

### CaZn11
Space group I4_1/amd (No. 141), 48 atoms in the conventional cell, origin choice 2
Cell: a = 10.632 Å, c = 6.798 Å
Ca ×4 at 0.0000 0.2500 0.3750; neighbours 22 Zn at 3.27–3.68 Å
Zn ×32 at 0.7058 0.6284 0.5714; neighbours 10 Zn at 2.58–2.96 Å, 2 Ca at 3.27–3.40 Å
Zn ×8 at 0.5000 0.5000 0.5000; neighbours 10 Zn at 2.58–2.79 Å, 2 Ca at 3.68 Å
Zn ×4 at 0.0000 0.7500 0.1250; neighbours 12 Zn at 2.79–2.87 Å, 2 Ca at 3.40 Å
Volume 192.1 Å³ per formula unit, formation energy -178 kJ/mol
Same arrangement of atoms: EuZn11, SrCd11, EuCd11, CeZn11